## Crystal structures (calculated, ±0.05 eV per atom)

### Li7NiFe4O12
Space group P1 (No. 1), 24 atoms in the conventional cell
Cell: a = 4.921 Å, b = 5.562 Å, c = 7.417 Å, α = 79.21 °, β = 89.00 °, γ = 88.39 °
Li ×1 at 0.5063 0.1144 0.3058; neighbours 6 O at 1.95–2.23 Å
Li ×1 at 0.4997 0.1121 0.8112; neighbours 6 O at 2.04–2.09 Å
Li ×1 at 0.9771 0.3062 0.1447; neighbours 6 O at 1.98–2.16 Å
Li ×1 at 0.9944 0.3169 0.6659; neighbours 6 O at 1.97–2.22 Å
Li ×1 at 0.9909 0.6149 0.8165; neighbours 6 O at 2.00–2.20 Å
Li ×1 at 0.4998 0.8105 0.1485; neighbours 6 O at 1.97–2.09 Å
Li ×1 at 0.5302 0.8113 0.6601; neighbours 6 O at 1.95–2.36 Å
Fe ×1 at 0.0224 0.9836 0.4941; neighbours 6 O at 1.91–2.19 Å
Fe ×1 at 0.4755 0.4579 0.9762; neighbours 6 O at 1.85–2.31 Å
Fe ×1 at 0.5011 0.4519 0.4930; neighbours 6 O at 1.94–2.11 Å
Fe ×1 at 0.9989 0.9731 0.9705; neighbours 6 O at 1.92–2.11 Å
Ni ×1 at 0.0012 0.6272 0.3091; neighbours 6 O at 1.87–1.93 Å
O ×1 at 0.6551 0.1594 0.0574; neighbours 2 Fe at 1.86–2.11 Å, 4 Li at 1.95–2.09 Å
O ×1 at 0.3469 0.1297 0.5544; neighbours 2 Fe at 1.91–1.94 Å, 4 Li at 1.99–2.22 Å
O ×1 at 0.8438 0.3177 0.4004; neighbours 1 Ni at 1.91 Å, 2 Fe at 1.99–2.04 Å, 3 Li at 2.01–2.23 Å
O ×1 at 0.1646 0.2865 0.9079; neighbours 2 Fe at 1.92–1.95 Å, 4 Li at 1.97–2.07 Å
O ×1 at 0.3263 0.4699 0.2323; neighbours 1 Ni at 1.93 Å, 2 Fe at 2.04–2.11 Å, 3 Li at 2.08–2.13 Å
O ×1 at 0.6400 0.4681 0.7408; neighbours 2 Fe at 1.90–1.99 Å, 4 Li at 1.95–2.09 Å
O ×1 at 0.8362 0.6498 0.0792; neighbours 1 Ni at 1.88 Å, 3 Li at 1.97–2.12 Å, 2 Fe at 2.01–2.31 Å
O ×1 at 0.1627 0.6308 0.5383; neighbours 1 Ni at 1.89 Å, 2 Fe at 1.97–2.03 Å, 3 Li at 2.02–2.36 Å
O ×1 at 0.6975 0.7806 0.3982; neighbours 1 Ni at 1.87 Å, 3 Li at 2.06–2.13 Å, 2 Fe at 2.09–2.19 Å
O ×1 at 0.3338 0.7713 0.9045; neighbours 2 Fe at 1.85–2.07 Å, 4 Li at 2.02–2.09 Å
O ×1 at 0.1413 0.9386 0.2328; neighbours 1 Ni at 1.87 Å, 3 Li at 2.02–2.19 Å, 2 Fe at 2.05–2.07 Å
O ×1 at 0.8569 0.9662 0.7318; neighbours 2 Fe at 1.92 Å, 4 Li at 1.97–2.05 Å
Volume 199.3 Å³ per formula unit, formation energy -42.64 eV per formula unit

### Yb2InPb
Space group Fm-3m (No. 225), 16 atoms in the conventional cell
Cell: a = 7.668 Å
Yb ×8 at 0.2500 0.7500 0.7500; neighbours 4 Pb at 3.32 Å, 4 In at 3.32 Å, 6 Yb at 3.83 Å
In ×4 at 0.5000 0.0000 0.0000; neighbours 8 Yb at 3.32 Å
Pb ×4 at 0.0000 0.5000 0.5000; neighbours 8 Yb at 3.32 Å
Volume 112.7 Å³ per formula unit, formation energy -2.28 eV per formula unit

### TlTiNbO4F2
Space group Cc (No. 9), 36 atoms in the conventional cell
Cell: a = 10.277 Å, b = 10.316 Å, c = 7.314 Å, β = 134.07 °
Ti ×4 at 0.7547 0.2561 0.0211; neighbours 3 O at 1.72–2.06 Å, 3 F at 1.96–2.04 Å
Nb ×4 at 0.4766 0.4967 0.9821; neighbours 5 O at 1.84–2.09 Å, 1 F at 2.15 Å
Tl ×4 at 0.0617 0.3311 0.8558; neighbours 2 O at 2.75–2.79 Å, 1 F at 2.98 Å
O ×4 at 0.6889 0.3762 0.1058; neighbours 1 Ti at 1.72 Å, 1 Nb at 2.09 Å
O ×4 at 0.0100 0.0660 0.7529; neighbours 2 Nb at 1.87–2.06 Å, 1 Tl at 2.79 Å
O ×4 at 0.3208 0.3676 0.3750; neighbours 1 Nb at 1.84 Å, 1 Ti at 2.06 Å, 1 Tl at 2.75 Å
O ×4 at 0.3059 0.3718 0.7404; neighbours 1 Ti at 1.85 Å, 1 Nb at 1.88 Å
F ×4 at 0.6949 0.3705 0.7443; neighbours 1 Ti at 2.04 Å, 1 Nb at 2.15 Å, 1 Tl at 2.98 Å
F ×4 at 0.0064 0.6854 0.7427; neighbours 2 Ti at 1.96–1.99 Å
Volume 139.3 Å³ per formula unit, formation energy -25.15 eV per formula unit

## Crystal structure

Mn3Al10
Space group P6_3/mmc (No. 194), 26 atoms in the conventional cell
Cell: a = 7.491 Å, c = 7.835 Å
Mn ×6 at 0.1209 0.2418 0.2500; neighbours 10 Al at 2.40–2.70 Å, 2 Mn at 2.72 Å
Al ×2 at 0.0000 0.0000 0.0000; neighbours 6 Mn at 2.51 Å, 6 Al at 2.66 Å
Al ×6 at 0.4570 0.9140 0.2500; neighbours 2 Mn at 2.40 Å, 10 Al at 2.78–2.97 Å
Al ×12 at 0.2010 0.4020 0.9358; neighbours 10 Al at 2.66–2.97 Å, 3 Mn at 2.67–2.70 Å
Volume 190.4 Å³ per formula unit, formation energy -2.73 eV per formula unit